Relaxed crystal structure (calculated, ±3 kJ/mol per atom)

Cs10PdP4Se16
Space group P4_2/mmc (No. 131), 62 atoms in the conventional cell
Cell: a = 13.801 Å, c = 11.385 Å
Cs ×4 at 0.5000 0.3486 0.5000; neighbours 8 Se at 3.63–3.89 Å
Cs ×4 at 0.0000 0.5000 0.2956; neighbours 10 Se at 3.58–4.58 Å
Cs ×8 at 0.2555 0.2555 0.2500; neighbours 8 Se at 3.57–3.86 Å
Cs ×4 at 0.0000 0.1613 0.5000; neighbours 8 Se at 3.52–3.90 Å
P ×4 at 0.2598 0.0000 0.5000; neighbours 4 Se at 2.16–2.24 Å
P ×4 at 0.2399 0.5000 0.5000; neighbours 4 Se at 2.20 Å
Pd ×2 at 0.5000 0.0000 0.5000; neighbours 4 Se at 2.44 Å
Se ×8 at 0.3700 0.1194 0.5000; neighbours 1 P at 2.24 Å, 1 Pd at 2.44 Å, 5 Cs at 3.64–4.15 Å
Se ×8 at 0.1723 0.0000 0.3424; neighbours 1 P at 2.16 Å, 5 Cs at 3.72–3.90 Å
Se ×8 at 0.1479 0.3692 0.5000; neighbours 1 P at 2.21 Å, 5 Cs at 3.52–3.58 Å
Se ×8 at 0.3301 0.5000 0.3409; neighbours 1 P at 2.20 Å, 6 Cs at 3.63–4.58 Å
Volume 1084.2 Å³ per formula unit, formation energy -3010 kJ/mol